# Crystal structures (computed, ±3 kJ/mol per atom)

CaSnS3
Space group P1 (No. 1), 20 atoms in the conventional cell
Cell: a = 3.802 Å, b = 8.336 Å, c = 15.485 Å, α = 89.90 °, β = 89.98 °, γ = 89.99 °
Ca ×1 at 0.4962 0.2612 0.5145; neighbours 7 S at 2.83–3.32 Å
Ca ×1 at 0.4958 0.7613 0.4857; neighbours 7 S at 2.83–3.31 Å
Ca ×1 at 0.5075 0.6805 0.9990; neighbours 8 S at 2.87–3.08 Å
Ca ×1 at 0.5074 0.1805 0.0011; neighbours 8 S at 2.87–3.08 Å
Sn ×1 at 0.9939 0.4270 0.2587; neighbours 4 S at 2.37–2.42 Å
Sn ×1 at 0.0029 0.4252 0.8032; neighbours 5 S at 2.43–2.55 Å
Sn ×1 at 0.9924 0.9288 0.7413; neighbours 4 S at 2.37–2.42 Å
Sn ×1 at 0.0032 0.9237 0.1969; neighbours 5 S at 2.43–2.55 Å
S ×1 at 0.9961 0.5174 0.5193; neighbours 4 Ca at 2.83–2.86 Å
S ×1 at 0.9960 0.0175 0.4805; neighbours 4 Ca at 2.83–2.86 Å
S ×1 at 0.0099 0.4302 0.9645; neighbours 1 Sn at 2.50 Å, 4 Ca at 2.87 Å
S ×1 at 0.0092 0.9300 0.0355; neighbours 1 Sn at 2.50 Å, 4 Ca at 2.87 Å
S ×1 at 0.5025 0.9382 0.2941; neighbours 2 Sn at 2.43 Å, 1 Ca at 3.31 Å
S ×1 at 0.4927 0.9559 0.6453; neighbours 2 Sn at 2.42 Å, 2 Ca at 2.96–3.25 Å
S ×1 at 0.5024 0.4400 0.7060; neighbours 2 Sn at 2.43 Å, 1 Ca at 3.32 Å
S ×1 at 0.4939 0.4545 0.3545; neighbours 2 Sn at 2.42 Å, 2 Ca at 2.95–3.27 Å
S ×1 at 0.0006 0.2197 0.1538; neighbours 2 Sn at 2.37–2.55 Å, 2 Ca at 3.04–3.07 Å
S ×1 at 0.9981 0.1345 0.8483; neighbours 2 Sn at 2.39–2.52 Å, 2 Ca at 3.04–3.08 Å
S ×1 at 0.0002 0.7209 0.8462; neighbours 2 Sn at 2.37–2.55 Å, 2 Ca at 3.04–3.07 Å
S ×1 at 0.9991 0.6334 0.1517; neighbours 2 Sn at 2.39–2.52 Å, 2 Ca at 3.04–3.08 Å
Volume 122.7 Å³ per formula unit, formation energy -537 kJ/mol

CaSnS3
Space group I4_1/a (No. 88), 160 atoms in the conventional cell, origin choice 2
Cell: a = 15.788 Å, c = 15.609 Å
Ca ×16 at 0.3755 0.5049 0.2446; neighbours 8 S at 2.86–3.17 Å
Ca ×8 at 0.5000 0.7500 0.8797; neighbours 8 S at 2.90–3.06 Å
Ca ×8 at 0.5000 0.5000 0.0000; neighbours 6 S at 2.76–2.78 Å
Sn ×8 at 0.0000 0.0000 0.0000; neighbours 6 S at 2.52–2.55 Å
Sn ×4 at 0.0000 0.2500 0.6250; neighbours 4 S at 2.37 Å
Sn ×4 at 0.5000 0.7500 0.6250; neighbours 4 S at 2.40 Å
Sn ×16 at 0.8736 0.0096 0.2483; neighbours 4 S at 2.35–2.43 Å
S ×16 at 0.9771 0.0683 0.3385; neighbours 1 Sn at 2.35 Å, 3 Ca at 2.77–2.96 Å
S ×16 at 0.9662 0.9402 0.1459; neighbours 2 Sn at 2.43–2.52 Å, 2 Ca at 3.06–3.15 Å
S ×16 at 0.2721 0.6057 0.6838; neighbours 2 Sn at 2.43–2.53 Å, 2 Ca at 3.00–3.06 Å
S ×16 at 0.2776 0.4132 0.8099; neighbours 1 Sn at 2.35 Å, 3 Ca at 2.78–2.97 Å
S ×16 at 0.0680 0.1591 0.5254; neighbours 1 Sn at 2.37 Å, 3 Ca at 2.76–2.90 Å
S ×16 at 0.1013 0.1919 0.2237; neighbours 2 Sn at 2.40–2.55 Å, 2 Ca at 3.05–3.17 Å
Volume 121.6 Å³ per formula unit, formation energy -593 kJ/mol

Ca3SnS5
Space group P6_3/mcm (No. 193), 18 atoms in the conventional cell
Cell: a = 7.998 Å, c = 6.997 Å
Ca ×6 at 0.5773 0.0000 0.7500; neighbours 7 S at 2.75–2.96 Å
Sn ×2 at 0.0000 0.0000 0.5000; neighbours 6 S at 2.56 Å
S ×4 at 0.3333 0.6667 0.5000; neighbours 6 Ca at 2.96 Å
S ×6 at 0.0000 0.2341 0.7500; neighbours 2 Sn at 2.56 Å, 3 Ca at 2.75–2.93 Å
Volume 193.8 Å³ per formula unit, formation energy -1382 kJ/mol

Ca4Sn3S10
Space group P2_1/c (No. 14), 34 atoms in the conventional cell
Cell: a = 7.177 Å, b = 18.893 Å, c = 6.898 Å, β = 117.86 °
Ca ×4 at 0.3304 0.4091 0.4228; neighbours 6 S at 2.79–2.99 Å
Ca ×4 at 0.9099 0.1610 0.1765; neighbours 6 S at 2.74–2.95 Å
Sn ×2 at 0.5000 0.5000 0.0000; neighbours 6 S at 2.52–2.59 Å
Sn ×4 at 0.6329 0.3261 0.1065; neighbours 6 S at 2.43–3.16 Å
S ×4 at 0.7141 0.6073 0.0137; neighbours 2 Sn at 2.52–2.56 Å, 2 Ca at 2.74–2.89 Å
S ×4 at 0.0031 0.3017 0.3468; neighbours 1 Sn at 2.43 Å, 3 Ca at 2.75–2.96 Å
S ×4 at 0.7098 0.4633 0.3965; neighbours 2 Sn at 2.53–3.16 Å, 3 Ca at 2.79–2.99 Å
S ×4 at 0.3076 0.5887 0.1305; neighbours 2 Sn at 2.47–2.59 Å, 2 Ca at 2.83–2.96 Å
S ×4 at 0.5101 0.2799 0.3829; neighbours 2 Sn at 2.43–2.60 Å, 2 Ca at 2.83–2.86 Å
Volume 413.4 Å³ per formula unit, formation energy -2104 kJ/mol

CaSnS3
Space group R-3 (No. 148), 30 atoms in the conventional cell
Cell: a = 6.630 Å, c = 18.435 Å
Ca ×6 at 0.3333 0.6667 0.0244; neighbours 6 S at 2.75–2.88 Å
Sn ×6 at 0.0000 0.0000 0.1578; neighbours 6 S at 2.53–2.57 Å
S ×18 at 0.7162 0.6830 0.2454; neighbours 2 Sn at 2.53–2.57 Å, 2 Ca at 2.75–2.88 Å
Volume 117.0 Å³ per formula unit, formation energy -588 kJ/mol

Ca3Sn2S7
Space group Pbam (No. 55), 24 atoms in the conventional cell
Cell: a = 11.224 Å, b = 12.355 Å, c = 3.819 Å
Ca ×2 at 0.5000 0.5000 0.5000; neighbours 8 S at 3.04–3.12 Å
Ca ×4 at 0.1125 0.6514 0.5000; neighbours 8 S at 2.87–3.23 Å
Sn ×4 at 0.2163 0.3935 0.0000; neighbours 5 S at 2.37–2.76 Å
S ×4 at 0.1439 0.2905 0.5000; neighbours 2 Sn at 2.43 Å, 2 Ca at 2.97–3.23 Å
S ×4 at 0.2050 0.0715 0.0000; neighbours 1 Sn at 2.37 Å, 4 Ca at 2.97–3.12 Å
S ×4 at 0.4203 0.3226 0.0000; neighbours 1 Sn at 2.45 Å, 4 Ca at 2.87–3.04 Å
S ×2 at 0.5000 0.0000 0.0000; neighbours 2 Sn at 2.76 Å, 4 Ca at 2.96 Å
Volume 264.8 Å³ per formula unit, formation energy -1653 kJ/mol

Ca2SnS4
Space group I4/mmm (No. 139), 14 atoms in the conventional cell
Cell: a = 4.906 Å, c = 14.084 Å
Ca ×4 at 0.0000 0.0000 0.3639; neighbours 9 S at 2.68–3.51 Å
Sn ×2 at 0.0000 0.0000 0.0000; neighbours 6 S at 2.44 Å
S ×4 at 0.5000 0.0000 0.0000; neighbours 2 Sn at 2.45 Å, 4 Ca at 3.11 Å
S ×4 at 0.0000 0.0000 0.1733; neighbours 1 Sn at 2.44 Å, 5 Ca at 2.68–3.51 Å
Volume 169.5 Å³ per formula unit, formation energy -844 kJ/mol

Ca3SnS5
Space group I4/mcm (No. 140), 36 atoms in the conventional cell
Cell: a = 7.612 Å, c = 14.076 Å
Ca ×4 at 0.0000 0.0000 0.2500; neighbours 10 S at 3.21–3.52 Å
Ca ×8 at 0.3371 0.8371 0.0000; neighbours 8 S at 2.74–3.21 Å
Sn ×4 at 0.5000 0.0000 0.2500; neighbours 4 S at 2.33 Å
S ×4 at 0.5000 0.5000 0.0000; neighbours 6 Ca at 2.85–3.52 Å
S ×16 at 0.6651 0.1651 0.3565; neighbours 1 Sn at 2.33 Å, 5 Ca at 2.74–3.21 Å
Volume 203.9 Å³ per formula unit, formation energy -1353 kJ/mol